Crystal structures (calculated, from a machine-learned potential, ±0.05 eV per atom)

### Na4La3NbSi3S3O24
Space group P1 (No. 1), 114 atoms in the conventional cell
Cell: a = 9.025 Å, b = 9.093 Å, c = 23.608 Å, α = 89.26 °, β = 89.87 °, γ = 60.79 °
Na: neighbours 4 to 7 O at 2.14–3.03 Å
La: neighbours 7 to 8 O at 2.20–3.32 Å
Nb: neighbours 6 O at 1.83–2.26 Å
Si: neighbours 4 O at 1.57–1.72 Å
S: neighbours 4 O at 1.43–1.51 Å
O: neighbours 0 to 1 Si at 1.57–1.72 Å, 0 to 3 Na at 2.14–3.03 Å, 0 to 2 La at 2.20–3.32 Å, 0 to 1 S at 1.43–1.51 Å, 0 to 1 Nb at 1.83–2.26 Å
Volume 563.7 Å³ per formula unit, formation energy -100.76 eV per formula unit

### W10Co3C4
Space group P6_3/mmc (No. 194), 34 atoms in the conventional cell
Cell: a = 7.943 Å, c = 7.878 Å
Co ×6 at 0.5322 0.0645 0.7500; neighbours 3 C at 1.85–2.02 Å, 10 W at 2.59–3.03 Å, 2 Co at 3.20 Å
W ×6 at 0.8817 0.7633 0.7500; neighbours 10 W at 2.56–2.92 Å, 2 Co at 2.59 Å
W ×12 at 0.7898 0.5796 0.4390; neighbours 2 C at 2.12 Å, 9 W at 2.76–3.05 Å, 4 Co at 2.82–3.03 Å
W ×2 at 0.0000 0.0000 0.0000; neighbours 14 W at 2.56–3.94 Å
C ×6 at 0.5000 0.0000 0.0000; neighbours 2 Co at 2.02 Å, 4 W at 2.12 Å
C ×2 at 0.6667 0.3333 0.7500; neighbours 3 Co at 1.85 Å
Volume 215.2 Å³ per formula unit, formation energy 4.75 eV per formula unit

### Nd2CdGe2
Space group P4/mbm (No. 127), 10 atoms in the conventional cell
Cell: a = 7.403 Å, c = 4.297 Å
Nd ×4 at 0.6781 0.1781 0.5000; neighbours 6 Ge at 3.01–3.11 Å, 4 Cd at 3.47 Å, 7 Nd at 3.73–4.30 Å
Cd ×2 at 0.5000 0.5000 0.0000; neighbours 4 Ge at 2.95 Å, 8 Nd at 3.47 Å
Ge ×4 at 0.1205 0.6205 0.0000; neighbours 1 Ge at 2.52 Å, 2 Cd at 2.95 Å, 6 Nd at 3.01–3.11 Å
Volume 117.7 Å³ per formula unit, formation energy -4.17 eV per formula unit
Same arrangement of atoms: Ce2InGe2, MgYb2Si2, MgLu2Ge2, MgHo2Ge2